## Lowest-energy products of mixtures of solids, 0 K (computed, machine-learned potential)

LaBr3 + Ho: no products of lower energy found
La2Se3 + Na2Se ⟶ 2 NaLaSe2   -13 ± 6 kcal/mol
ZnCl2 + MoCl6: no products of lower energy found
Ho2O3 + Na: no products of lower energy found
HfCl4 + BiCl3: no products of lower energy found
Nd2O3 + 2 SiO2 ⟶ Nd2Si2O7   -34 ± 4 kcal/mol
3 Tl2Te + As2Te3 ⟶ 2 As + 6 TlTe   -5 ± 12 kcal/mol
3 SnS + 2 Sm ⟶ 3 Sn + Sm2S3   -202 ± 6 kcal/mol
3 CuSe + 2 Cr ⟶ 3 Cu + Cr2Se3   -53 ± 7 kcal/mol
BiI3 + Al ⟶ Bi + AlI3   -36 ± 2 kcal/mol


YbF3 + AsF5: no products of lower energy found
8 Rh2O3 + 16 MnO → 2 Rh + 3 Mn3O4 + 7 MnRh2O4   -153 ± 18 kcal/mol
TmBr3 + SnBr2: no products of lower energy found


3 IrF4 + 4 Eu = 3 Ir + 4 EuF3   -1058 ± 9 kcal/mol
SnSe + Hg: no products of lower energy found
3 SnCl4 + 2 U = 3 SnCl2 + 2 UCl3   -270 ± 8 kcal/mol
Hg2I2 + Eu = 2 Hg + EuI2   -106 ± 2 kcal/mol
EuCl2 + Lu: no products of lower energy found
LuI3 + IrI3: no products of lower energy found


CeO2 + CaO: no products of lower energy found

2 K2Te + WTe2 → W + 4 KTe
Formation energies (kJ/mol): K2Te -343; WTe2 -45; W 0; KTe -190.
ΔE = 1×(0) + 4×(-190) − 2×(-343) − 1×(-45) = -29 ± 30 kJ/mol

PrCl3 + Re: no products of lower energy found

Tb2S3 + Al: no products of lower energy found